## Crystal structures (calculated, from a machine-learned potential, ±5 kJ/mol per atom)

### Cs2Pd3US6
Space group Fmmm (No. 69), 96 atoms in the conventional cell
Cell: a = 9.736 Å, b = 15.022 Å, c = 16.907 Å
Cs ×8 at 0.7500 0.2500 0.2500
Cs ×8 at 0.5000 0.7951 0.0000
U ×8 at 0.5000 0.0000 0.3329
Pd ×16 at 0.8388 0.0000 0.3427
Pd ×8 at 0.1764 0.0000 0.0000
S ×32 at 0.6916 0.1070 0.3998
S ×16 at 0.5000 0.1052 0.2006
Volume 309.1 Å³ per formula unit, formation energy -1328 kJ/mol

---

### LaCe2Mn3O9
Space group Cmmm (No. 65), 30 atoms in the conventional cell
Cell: a = 5.467 Å, b = 16.396 Å, c = 3.865 Å
La ×2 at 0.0000 0.5000 0.5000
Ce ×4 at 0.0000 0.1672 0.5000
Mn ×2 at 0.5000 0.5000 0.0000
Mn ×4 at 0.5000 0.1670 0.0000
O ×8 at 0.2507 0.4161 0.0000
O ×4 at 0.7500 0.2500 0.0000
O ×4 at 0.5000 0.1678 0.5000
O ×2 at 0.5000 0.5000 0.5000
Volume 173.2 Å³ per formula unit, formation energy -4240 kJ/mol

---

### K9NdP4S16
Space group C2/c (No. 15), 120 atoms in the conventional cell
Cell: a = 20.046 Å, b = 9.717 Å, c = 17.406 Å, β = 115.88 °
K ×8 at 0.4191 0.9864 0.3962
K ×8 at 0.5810 0.5119 0.4771
K ×4 at 0.5000 0.7472 0.2500
K ×8 at 0.2509 0.2401 0.1286
K ×8 at 0.2384 0.2389 0.3726
Nd ×4 at 0.5000 0.2471 0.2500
P ×8 at 0.3704 0.0058 0.0821
P ×8 at 0.3712 0.4873 0.2890
S ×8 at 0.3937 0.0183 0.2091
S ×8 at 0.3933 0.4749 0.1846
S ×8 at 0.0858 0.1584 0.1403
S ×8 at 0.4261 0.3208 0.3606
S ×8 at 0.2609 0.4813 0.2544
S ×8 at 0.7401 0.9892 0.9931
S ×8 at 0.4240 0.1738 0.0646
S ×8 at 0.5866 0.8362 0.4465
Volume 762.6 Å³ per formula unit, formation energy -3546 kJ/mol

---

### LiCoSiO4
Space group Pnma (No. 62), 28 atoms in the conventional cell
Cell: a = 10.016 Å, b = 5.726 Å, c = 4.702 Å
Li ×4 at 0.5000 0.0000 0.0000
Co ×4 at 0.2242 0.7500 0.0128
Si ×4 at 0.0942 0.2500 0.0564
O ×4 at 0.9452 0.2500 0.1906
O ×8 at 0.1737 0.0322 0.2132
O ×4 at 0.4005 0.7500 0.2168
Volume 67.4 Å³ per formula unit, formation energy -1524 kJ/mol

---

### Mg6TiC
Space group Pm (No. 6), 8 atoms in the conventional cell
Cell: a = 6.707 Å, b = 3.173 Å, c = 7.793 Å, β = 91.74 °
Mg ×1 at 0.4319 0.5000 0.2059
Mg ×1 at 0.8255 0.5000 0.5960
Mg ×1 at 0.3654 0.5000 0.6496
Mg ×1 at 0.1185 0.0000 0.3961
Mg ×1 at 0.6359 0.0000 0.8895
Mg ×1 at 0.1141 0.0000 0.9197
Ti ×1 at 0.8455 0.5000 0.1703
C ×1 at 0.6633 0.0000 0.1728
Volume 165.8 Å³ per formula unit, formation energy 97 kJ/mol

---

### GdCr2Al20
Space group Fd-3m (No. 227), 184 atoms in the conventional cell, origin choice 2
Cell: a = 14.379 Å
Gd ×8 at 0.8750 0.8750 0.3750
Al ×96 at 0.6741 0.8086 0.3086
Al ×48 at 0.8750 0.8750 0.7373
Al ×16 at 0.0000 0.7500 0.2500
Cr ×16 at 0.0000 0.7500 0.7500
Volume 371.6 Å³ per formula unit, formation energy -341 kJ/mol
Same arrangement of atoms: PrCr2Al20, SmCr2Al20, PrTi2Al20, CaCr2Al20

* * *

## Crystal structures (±1.2 kcal/mol per atom)

Cr2TiO5
Space group C2/c (No. 15), 32 atoms in the conventional cell
Cell: a = 9.754 Å, b = 4.999 Å, c = 7.094 Å, β = 111.70 °
Ti ×4 at 0.0000 0.0000 0.0000; neighbours 6 O at 1.90–2.02 Å
Cr ×8 at 0.6233 0.0072 0.7130; neighbours 6 O at 1.91–2.06 Å
O ×4 at 0.0000 0.8061 0.2500; neighbours 2 Ti at 2.02 Å, 2 Cr at 2.05 Å
O ×8 at 0.6876 0.6506 0.1521; neighbours 1 Ti at 1.90 Å, 2 Cr at 1.91–1.93 Å
O ×8 at 0.5825 0.8362 0.4453; neighbours 1 Ti at 1.96 Å, 3 Cr at 1.98–2.06 Å
Volume 80.4 Å³ per formula unit, formation energy -489 kcal/mol

TmRhZn
Space group Pnma (No. 62), 12 atoms in the conventional cell
Cell: a = 6.777 Å, b = 3.988 Å, c = 8.004 Å
Tm ×4 at 0.0383 0.7500 0.6816; neighbours 6 Rh at 2.85–4.04 Å, 6 Zn at 3.10–3.35 Å, 6 Tm at 3.56–3.99 Å
Zn ×4 at 0.1362 0.7500 0.0620; neighbours 4 Rh at 2.61–2.64 Å, 2 Zn at 2.89 Å, 6 Tm at 3.10–3.35 Å
Rh ×4 at 0.2540 0.7500 0.3741; neighbours 4 Zn at 2.61–2.64 Å, 6 Tm at 2.85–4.04 Å
Volume 54.1 Å³ per formula unit, formation energy -51 kcal/mol

Cs2ZrI6O18
Space group R-3 (No. 148), 81 atoms in the conventional cell
Cell: a = 11.722 Å, c = 11.664 Å
Cs ×6 at 0.0000 0.0000 0.1614; neighbours 12 O at 3.11–3.63 Å
Zr ×3 at 0.0000 0.0000 0.5000; neighbours 6 O at 2.07 Å
I ×18 at 0.9560 0.6851 0.3885; neighbours 3 O at 1.79–1.84 Å
O ×18 at 0.8753 0.6318 0.5253; neighbours 1 I at 1.80 Å, 1 Cs at 3.13 Å
O ×18 at 0.1186 0.9656 0.6095; neighbours 1 I at 1.84 Å, 1 Zr at 2.07 Å, 1 Cs at 3.13 Å
O ×18 at 0.8184 0.6057 0.2935; neighbours 1 I at 1.79 Å, 2 Cs at 3.11–3.63 Å
Volume 462.6 Å³ per formula unit, formation energy -622 kcal/mol
Same arrangement of atoms: Rb2ZrI6O18